## Relaxed crystal structure (computed, from a machine-learned potential, ±0.05 eV per atom)

### Nd5Rh4
Space group Pnma (No. 62), 36 atoms in the conventional cell
Cell: a = 7.420 Å, b = 14.658 Å, c = 7.594 Å
Nd ×8 at 0.1641 0.1216 0.1675
Nd ×8 at 0.0081 0.0930 0.6790
Nd ×4 at 0.3239 0.2500 0.5139
Rh ×8 at 0.1813 0.9614 0.9660
Rh ×4 at 0.9626 0.2500 0.3945
Rh ×4 at 0.1975 0.2500 0.8535
Volume 206.5 Å³ per formula unit, formation energy -6.06 eV per formula unit